PtSbM, M = S, Se and Te, space group P2_13 (No. 198) (computed, from a machine-learned potential, ±3 kJ/mol per atom)

compound,a (Å),volume per formula unit (Å³),formation energy from the elements (kJ/mol)
PtSbS,6.173,58.8,-121
PtSbSe,6.312,62.9,-128
PtSbTe,6.519,69.3,-120